## Relaxed crystal structures (computed, ±3 kJ/mol per atom)

### MgV4O8
Space group C2/m (No. 12), 26 atoms in the conventional cell
Cell: a = 9.560 Å, b = 5.627 Å, c = 5.090 Å, β = 98.08 °
Mg ×2 at 0.5000 0.5000 0.0000; neighbours 6 O at 1.94–2.10 Å
V ×4 at 0.5000 0.7397 0.5000; neighbours 6 O at 1.89–2.07 Å, 1 V at 2.70 Å
V ×4 at 0.7901 0.5000 0.9197; neighbours 5 O at 1.71–1.97 Å
O ×4 at 0.8945 0.5000 0.6727; neighbours 3 V at 1.71–2.05 Å
O ×8 at 0.3620 0.7383 0.1485; neighbours 3 V at 1.94–2.07 Å, 1 Mg at 2.10 Å
O ×4 at 0.6049 0.5000 0.3562; neighbours 2 V at 1.89 Å, 1 Mg at 1.94 Å
Volume 135.6 Å³ per formula unit, formation energy -3212 kJ/mol

### MgV5O12
Space group P1 (No. 1), 18 atoms in the conventional cell
Cell: a = 4.980 Å, b = 5.335 Å, c = 7.280 Å, α = 84.88 °, β = 89.83 °, γ = 89.68 °
Mg ×1 at 0.5004 0.0675 0.7842; neighbours 6 O at 1.99–2.13 Å
V ×1 at 0.9821 0.9971 0.0028; neighbours 6 O at 1.66–2.19 Å, 1 V at 2.83 Å
V ×1 at 0.5240 0.4898 0.4999; neighbours 6 O at 1.69–2.12 Å, 1 V at 2.82 Å
V ×1 at 0.0384 0.9720 0.5118; neighbours 6 O at 1.70–2.19 Å, 1 V at 2.77 Å
V ×1 at 0.4555 0.4889 0.9914; neighbours 6 O at 1.69–2.14 Å
V ×1 at 0.9843 0.5899 0.2803; neighbours 6 O at 1.74–2.18 Å, 3 V at 2.77–2.83 Å
O ×1 at 0.7150 0.7685 0.4150; neighbours 3 V at 1.83–2.11 Å
O ×1 at 0.8757 0.9757 0.7231; neighbours 2 V at 1.74–2.12 Å, 1 Mg at 1.99 Å
O ×1 at 0.6991 0.1575 0.0286; neighbours 2 V at 1.66–2.14 Å, 1 Mg at 2.13 Å
O ×1 at 0.8364 0.3172 0.4005; neighbours 3 V at 1.79–2.19 Å
O ×1 at 0.2189 0.2528 0.9291; neighbours 2 V at 1.82–1.85 Å, 1 Mg at 2.05 Å
O ×1 at 0.5986 0.4549 0.7265; neighbours 2 V at 1.69–2.08 Å, 1 Mg at 2.13 Å
O ×1 at 0.3236 0.4770 0.2441; neighbours 3 V at 1.82–2.12 Å
O ×1 at 0.8246 0.6345 0.0677; neighbours 3 V at 1.74–2.11 Å
O ×1 at 0.1861 0.6723 0.5336; neighbours 3 V at 1.75–2.18 Å
O ×1 at 0.3234 0.7732 0.9201; neighbours 2 V at 1.69–2.19 Å, 1 Mg at 1.99 Å
O ×1 at 0.1009 0.9390 0.2421; neighbours 3 V at 1.84–2.01 Å
O ×1 at 0.3129 0.1505 0.5433; neighbours 2 V at 1.70–2.10 Å, 1 Mg at 2.00 Å
Volume 192.6 Å³ per formula unit, formation energy -4195 kJ/mol

### MgV4O8
Space group C2 (No. 5), 26 atoms in the conventional cell
Cell: a = 5.543 Å, b = 8.696 Å, c = 6.133 Å, β = 90.42 °
Mg ×2 at 0.5000 0.8417 0.5000; neighbours 4 O at 1.93–2.00 Å
V ×4 at 0.5006 0.4990 0.7545; neighbours 6 O at 1.96–2.10 Å
V ×2 at 0.5000 0.1652 0.5000; neighbours 4 O at 1.69–1.94 Å
V ×2 at 0.5000 0.8512 0.0000; neighbours 4 O at 1.79–1.80 Å
O ×4 at 0.5002 0.2743 0.7271; neighbours 2 V at 1.69–1.96 Å
O ×4 at 0.2516 0.0083 0.5002; neighbours 3 V at 1.94–2.10 Å, 1 Mg at 2.00 Å
O ×4 at 0.2402 0.9760 0.0006; neighbours 3 V at 1.80–2.03 Å
O ×4 at 0.5010 0.7259 0.7689; neighbours 2 V at 1.79–1.98 Å, 1 Mg at 1.93 Å
Volume 147.8 Å³ per formula unit, formation energy -3084 kJ/mol

---

## Relaxed crystal structure (±0.03 eV per atom)

### MgVO2
Space group P-1 (No. 2), 16 atoms in the conventional cell
Cell: a = 2.780 Å, b = 7.725 Å, c = 7.798 Å, α = 91.72 °, β = 100.26 °, γ = 100.24 °
Mg ×2 at 0.8553 0.1820 0.0309; neighbours 6 O at 1.97–2.23 Å
Mg ×2 at 0.8246 0.4058 0.7483; neighbours 5 O at 1.92–2.11 Å
V ×2 at 0.8752 0.9204 0.3293; neighbours 4 O at 2.01–2.15 Å, 5 V at 2.72–2.81 Å
V ×2 at 0.5552 0.2270 0.3854; neighbours 5 O at 2.00–2.08 Å, 4 V at 2.72–2.78 Å
O ×2 at 0.6430 0.9595 0.8260; neighbours 3 V at 2.08 Å, 3 Mg at 2.11–2.23 Å
O ×2 at 0.8164 0.6885 0.4413; neighbours 3 V at 2.00 Å, 2 Mg at 2.10 Å
O ×2 at 0.6715 0.7200 0.1194; neighbours 4 Mg at 1.98–2.00 Å, 1 V at 2.15 Å
O ×2 at 0.0407 0.3415 0.2435; neighbours 2 Mg at 1.92–1.97 Å, 2 V at 2.00 Å
Volume 40.5 Å³ per formula unit, formation energy -9.84 eV per formula unit